# Crystal structures (computed, ±0.03 eV per atom)

LiFe2F5
Space group C2/c (No. 15), 32 atoms in the conventional cell
Cell: a = 11.437 Å, b = 5.205 Å, c = 5.338 Å, β = 91.57 °
Li ×4 at 0.2500 0.2500 0.5000; neighbours 6 F at 1.99–2.02 Å
Fe ×8 at 0.0959 0.7548 0.5395; neighbours 7 F at 1.99–2.35 Å
F ×8 at 0.0880 0.6218 0.9101; neighbours 1 Li at 2.01 Å, 3 Fe at 2.08–2.24 Å
F ×8 at 0.2208 0.0876 0.8361; neighbours 2 Li at 1.99–2.02 Å, 2 Fe at 1.99–2.35 Å
F ×4 at 0.5000 0.5448 0.7500; neighbours 4 Fe at 2.14–2.19 Å
Volume 79.4 Å³ per formula unit, formation energy -20.64 eV per formula unit

Li3FeF6
Space group P-31m (No. 162), 10 atoms in the conventional cell
Cell: a = 4.827 Å, c = 4.827 Å
Li ×2 at 0.3333 0.6667 0.5000; neighbours 6 F at 2.04 Å
Li ×1 at 0.0000 0.0000 0.5000; neighbours 6 F at 1.89 Å
Fe ×1 at 0.0000 0.0000 0.0000; neighbours 6 F at 1.95 Å
F ×6 at 0.0000 0.6911 0.7410; neighbours 3 Li at 1.89–2.04 Å, 1 Fe at 1.95 Å
Volume 97.4 Å³ per formula unit, formation energy -28.85 eV per formula unit

Li2FeF4
Space group C2/c (No. 15), 28 atoms in the conventional cell
Cell: a = 9.938 Å, b = 5.584 Å, c = 5.288 Å, β = 93.37 °
Li ×8 at 0.2000 0.8571 0.7865; neighbours 4 F at 1.86–2.00 Å
Fe ×4 at 0.5000 0.8499 0.7500; neighbours 6 F at 2.02–2.09 Å
F ×8 at 0.3540 0.6388 0.8795; neighbours 3 Li at 1.86–2.00 Å, 1 Fe at 2.02 Å
F ×8 at 0.3846 0.1163 0.9080; neighbours 1 Li at 1.86 Å, 2 Fe at 2.08 Å
Volume 73.2 Å³ per formula unit, formation energy -19.99 eV per formula unit

---

# Crystal structures (±0.7 kcal/mol per atom)

### Li2FeF6
Space group P-1 (No. 2), 27 atoms in the conventional cell
Cell: a = 4.591 Å, b = 8.427 Å, c = 8.648 Å, α = 62.63 °, β = 83.12 °, γ = 85.02 °
Li ×2 at 0.0387 0.6806 0.3447; neighbours 6 F at 1.89–2.23 Å
Li ×2 at 0.8889 0.3697 0.9517; neighbours 5 F at 1.83–2.17 Å
Li ×2 at 0.1589 0.0379 0.3517; neighbours 4 F at 1.81–1.90 Å
Fe ×2 at 0.4402 0.6526 0.6659; neighbours 6 F at 1.75–1.94 Å
Fe ×1 at 0.0000 0.0000 0.0000; neighbours 6 F at 1.74–1.94 Å
F ×2 at 0.1596 0.9189 0.2234; neighbours 2 Li at 1.81–1.89 Å, 1 Fe at 1.94 Å
F ×2 at 0.2235 0.5612 0.5713; neighbours 1 Fe at 1.78 Å, 2 Li at 2.00–2.23 Å
F ×2 at 0.6721 0.7475 0.4721; neighbours 1 Fe at 1.75 Å, 1 Li at 2.08 Å
F ×2 at 0.6921 0.4400 0.7568; neighbours 2 Li at 1.83–1.92 Å, 1 Fe at 1.93 Å
F ×2 at 0.1732 0.2135 0.8978; neighbours 1 Fe at 1.81 Å, 2 Li at 1.94–2.18 Å
F ×2 at 0.1969 0.8709 0.5816; neighbours 2 Li at 1.85–1.89 Å, 1 Fe at 1.94 Å
F ×2 at 0.7124 0.1049 0.0719; neighbours 1 Fe at 1.74 Å, 1 Li at 2.17 Å
F ×2 at 0.6459 0.7420 0.7653; neighbours 1 Fe at 1.76 Å, 1 Li at 1.90 Å
F ×2 at 0.1990 0.5600 0.8666; neighbours 1 Fe at 1.81 Å, 2 Li at 1.91–2.05 Å
Volume 98.3 Å³ per formula unit, formation energy -523 kcal/mol

### Li2FeF5
Space group P2_1/c (No. 14), 32 atoms in the conventional cell
Cell: a = 9.894 Å, b = 4.979 Å, c = 7.112 Å, β = 110.44 °
Li ×4 at 0.2330 0.2421 0.4672; neighbours 6 F at 1.81–2.33 Å
Li ×4 at 0.0092 0.7199 0.3981; neighbours 4 F at 1.85–2.02 Å
Fe ×4 at 0.3574 0.7590 0.2139; neighbours 6 F at 1.87–1.98 Å
F ×4 at 0.4553 0.4355 0.1631; neighbours 2 Fe at 1.96–1.98 Å, 1 Li at 2.33 Å
F ×4 at 0.3592 0.5914 0.4586; neighbours 2 Fe at 1.92–1.97 Å, 1 Li at 2.15 Å
F ×4 at 0.2669 0.0773 0.2431; neighbours 1 Fe at 1.87 Å, 2 Li at 1.92–2.08 Å
F ×4 at 0.1840 0.5903 0.0642; neighbours 1 Fe at 1.87 Å, 2 Li at 1.92–1.96 Å
F ×4 at 0.0501 0.3653 0.3647; neighbours 4 Li at 1.81–2.02 Å
Volume 82.1 Å³ per formula unit, formation energy -531 kcal/mol